Reaction energies between solids at 0 K (calculated, from a machine-learned potential)

4 LuN + 3 ZrF4 → 4 LuF3 + Zr3N4
Formation energies (kJ/mol): LuN -386.6; ZrF4 -1918.8; LuF3 -1683.2; Zr3N4 -1137.0.
ΔE = 4×(-1683.2) + 1×(-1137.0) − 4×(-386.6) − 3×(-1918.8) ≈ -567 ± 80 kJ/mol

3 CdF2 + Nd2S3 → 3 CdS + 2 NdF3
Formation energies (kJ/mol): CdF2 -705.4; Nd2S3 -1168.2; CdS -154.5; NdF3 -1699.1.
ΔE = 3×(-154.5) + 2×(-1699.1) − 3×(-705.4) − 1×(-1168.2) ≈ -577 ± 30 kJ/mol

2 Al2S3 + 3 HfBr4 → 4 AlBr3 + 3 HfS2
Formation energies (kJ/mol): Al2S3 -638.2; HfBr4 -708.7; AlBr3 -497.3; HfS2 -515.1.
ΔE = 4×(-497.3) + 3×(-515.1) − 2×(-638.2) − 3×(-708.7) ≈ -132 ± 60 kJ/mol

2 Ag3N + 3 ZnS → 3 Ag2S + Zn3N2
Formation energies (kJ/mol): Ag3N 318.7; ZnS -201.9; Ag2S -29.8; Zn3N2 -23.1.
ΔE = 3×(-29.8) + 1×(-23.1) − 2×(318.7) − 3×(-201.9) ≈ -144 ± 50 kJ/mol

2 RbF + SrTe → Rb2Te + SrF2
Formation energies (kJ/mol): RbF -558; SrTe -390; Rb2Te -340; SrF2 -1232.
ΔE = 1×(-340) + 1×(-1232) − 2×(-558) − 1×(-390) = -66 ± 17 kJ/mol

3 BaSe + 2 ScCl3 → 3 BaCl2 + Sc2Se3
Formation energies (kJ/mol): BaSe -462; ScCl3 -951; BaCl2 -865; Sc2Se3 -950.
ΔE = 3×(-865) + 1×(-950) − 3×(-462) − 2×(-951) = -257 ± 40 kJ/mol

---

3 BaF2 + La2Se3 → 3 BaSe + 2 LaF3   -20 ± 10 kcal/mol
Li2O + K2S → Li2S + K2O   40 ± 3 kcal/mol
3 NaI + AlBr3 → 3 NaBr + AlI3   0 ± 1.7 kcal/mol
2 Nd2O3 + 3 ZrI4 → 4 NdI3 + 3 ZrO2   -135 ± 10 kcal/mol
Li2Se + 2 KF → 2 LiF + K2Se   -13 ± 5 kcal/mol
La2S3 + 2 NdBr3 → 2 LaBr3 + Nd2S3   -13 ± 7 kcal/mol
3 CdSe + 2 LuN → Cd3N2 + Lu2Se3   99 ± 8 kcal/mol
2 AgI + CdTe → Ag2Te + CdI2   -3 ± 4 kcal/mol

---

BeTe + SrSe → BeSe + SrTe   -0.27 ± 0.12 eV
Mg3N2 + Ga2S3 → 3 MgS + 2 GaN   -4.34 ± 0.3 eV
6 RbBr + Y2S3 → 3 Rb2S + 2 YBr3   8.15 ± 0.4 eV
4 Na3N + 3 HfCl4 → 12 NaCl + Hf3N4   -35.77 ± 1.1 eV
2 AgF + CdCl2 → 2 AgCl + CdF2   -1.64 ± 0.05 eV
Cd3N2 + 2 ScCl3 → 3 CdCl2 + 2 ScN   -3.46 ± 0.4 eV
K2Te + CaI2 → 2 KI + CaTe   -1.48 ± 0.18 eV
Zn3N2 + Gd2S3 → 3 ZnS + 2 GdN   -1.06 ± 0.3 eV
2 K3N + Sc2Te3 → 3 K2Te + 2 ScN   -15.91 ± 0.4 eV
3 Li2Te + Y2O3 → 3 Li2O + Y2Te3   3.65 ± 0.4 eV